Crystal structures (computed, machine-learned potential, ±1.2 kcal/mol per atom)

B3NH12
Space group Cmcm (No. 63), 64 atoms in the conventional cell
Cell: a = 6.803 Å, b = 8.250 Å, c = 8.301 Å
B ×4 at 0.0000 0.3860 0.2500; neighbours 2 H at 1.20 Å, 2 B at 1.77 Å
B ×8 at 0.0000 0.2011 0.3587; neighbours 3 H at 1.21–1.26 Å, 2 B at 1.77–1.80 Å
H ×8 at 0.8771 0.7301 0.2500; neighbours 1 N at 1.02 Å
H ×8 at 0.0000 0.8725 0.3510; neighbours 1 N at 1.02 Å
H ×16 at 0.1495 0.1405 0.4081; neighbours 1 B at 1.21 Å
H ×8 at 0.0000 0.3397 0.4212; neighbours 1 B at 1.26 Å
H ×8 at 0.6489 0.9634 0.2500; neighbours 1 B at 1.20 Å
N ×4 at 0.0000 0.8016 0.2500; neighbours 4 H at 1.02 Å
Volume 116.5 Å³ per formula unit, formation energy -51 kcal/mol

---

NaAlI4
Space group Pnma (No. 62), 24 atoms in the conventional cell
Cell: a = 14.692 Å, b = 8.033 Å, c = 7.976 Å
Na ×4 at 0.1519 0.7500 0.5533; neighbours 6 I at 3.15–3.30 Å
Al ×4 at 0.8986 0.7500 0.6990; neighbours 4 I at 2.52–2.55 Å
I ×4 at 0.0364 0.7500 0.8863; neighbours 1 Al at 2.52 Å, 1 Na at 3.15 Å
I ×4 at 0.4478 0.7500 0.1058; neighbours 1 Al at 2.54 Å, 1 Na at 3.26 Å
I ×8 at 0.2018 0.9989 0.2386; neighbours 1 Al at 2.55 Å, 2 Na at 3.29 Å
Volume 235.3 Å³ per formula unit, formation energy -146 kcal/mol

---

HoTaO4
Space group P4/mmm (No. 123), 6 atoms in the conventional cell
Cell: a = 3.552 Å, c = 5.220 Å
Ho ×1 at 0.0000 0.0000 0.5000; neighbours 8 O at 2.28 Å
Ta ×1 at 0.5000 0.5000 0.0000; neighbours 8 O at 2.13 Å
O ×4 at 0.5000 0.0000 0.7745; neighbours 2 Ta at 2.13 Å, 2 Ho at 2.28 Å
Volume 65.9 Å³ per formula unit, formation energy -462 kcal/mol
Same arrangement of atoms: NaYF4, YbPaO4, CaSnF4, LaPaO4

---

RbMgFeMo2O8
Space group P1 (No. 1), 13 atoms in the conventional cell
Cell: a = 5.440 Å, b = 5.505 Å, c = 7.346 Å, α = 89.03 °, β = 88.04 °, γ = 60.80 °
Rb ×1 at 0.9967 0.9975 0.5104; neighbours 12 O at 2.88–3.34 Å
Mg ×1 at 0.3299 0.3354 0.2348; neighbours 4 O at 1.96–1.98 Å
Fe ×1 at 0.9929 0.9958 0.0062; neighbours 6 O at 2.07–2.20 Å
Mo ×1 at 0.3272 0.3349 0.7489; neighbours 4 O at 1.75–1.80 Å
Mo ×1 at 0.6695 0.6642 0.2421; neighbours 4 O at 1.73–1.89 Å
O ×1 at 0.3387 0.6803 0.1650; neighbours 1 Mo at 1.87 Å, 1 Mg at 1.98 Å, 1 Fe at 2.19 Å, 1 Rb at 3.10 Å
O ×1 at 0.6539 0.2594 0.8335; neighbours 1 Mo at 1.75 Å, 1 Fe at 2.15 Å, 1 Rb at 2.89 Å
O ×1 at 0.6997 0.6741 0.4750; neighbours 1 Mo at 1.73 Å, 3 Rb at 2.95–3.34 Å
O ×1 at 0.2445 0.0786 0.8277; neighbours 1 Mo at 1.76 Å, 1 Fe at 2.07 Å, 1 Rb at 2.88 Å
O ×1 at 0.3455 0.3368 0.5034; neighbours 1 Mo at 1.80 Å, 1 Mg at 1.98 Å, 3 Rb at 3.10–3.25 Å
O ×1 at 0.9877 0.3234 0.1765; neighbours 1 Mo at 1.88 Å, 1 Mg at 1.96 Å, 1 Fe at 2.20 Å, 1 Rb at 3.00 Å
O ×1 at 0.0712 0.6610 0.8332; neighbours 1 Mo at 1.76 Å, 1 Fe at 2.11 Å, 1 Rb at 2.90 Å
O ×1 at 0.6760 0.9921 0.1681; neighbours 1 Mo at 1.89 Å, 1 Mg at 1.96 Å, 1 Fe at 2.07 Å, 1 Rb at 3.12 Å
Volume 191.9 Å³ per formula unit, formation energy -609 kcal/mol